# Relaxed crystal structures (computed, from a machine-learned potential, ±5 kJ/mol per atom)

### CrH20N2S2O14
Space group P2_1/c (No. 14), 78 atoms in the conventional cell
Cell: a = 6.067 Å, b = 12.783 Å, c = 9.432 Å, β = 107.09 °
Cr ×2 at 0.5000 0.5000 0.0000
H ×4 at 0.2685 0.1538 0.9556
H ×4 at 0.0782 0.1932 0.7939
H ×4 at 0.9876 0.1221 0.9150
H ×4 at 0.1508 0.0669 0.8216
H ×4 at 0.1647 0.4060 0.7941
H ×4 at 0.3966 0.3744 0.7606
H ×4 at 0.5461 0.3923 0.2851
H ×4 at 0.4732 0.3098 0.1602
H ×4 at 0.1573 0.5687 0.0857
H ×4 at 0.1720 0.6442 0.9576
S ×4 at 0.7521 0.3571 0.6112
N ×4 at 0.1225 0.1350 0.8718
O ×4 at 0.8977 0.2636 0.6217
O ×4 at 0.7287 0.4116 0.4705
O ×4 at 0.8670 0.4282 0.7354
O ×4 at 0.5223 0.3275 0.6229
O ×4 at 0.3295 0.3933 0.8393
O ×4 at 0.4496 0.3823 0.1836
O ×4 at 0.1937 0.5714 0.9915
Volume 349.6 Å³ per formula unit, formation energy -4314 kJ/mol

---

### HBr
Space group Pnma (No. 62), 8 atoms in the conventional cell
Cell: a = 5.496 Å, b = 6.070 Å, c = 5.383 Å
H ×4 at 0.9345 0.7500 0.1744
Br ×4 at 0.2527 0.7500 0.5153
Volume 44.9 Å³ per formula unit, formation energy -56 kJ/mol

---

### Li4MnV3O12
Space group P1 (No. 1), 20 atoms in the conventional cell
Cell: a = 4.823 Å, b = 4.852 Å, c = 8.132 Å, α = 89.04 °, β = 89.01 °, γ = 89.96 °
Li ×1 at 0.0118 0.9949 0.6983
Li ×1 at 0.5084 0.9972 0.8091
Li ×1 at 0.9865 0.4586 0.3166
Li ×1 at 0.4926 0.4781 0.2032
Mn ×1 at 0.9449 0.9997 0.0968
V ×1 at 0.4341 0.9969 0.4007
V ×1 at 0.0624 0.4927 0.9093
V ×1 at 0.5832 0.5150 0.6004
O ×1 at 0.2245 0.8524 0.2576
O ×1 at 0.3164 0.8262 0.5869
O ×1 at 0.1985 0.8225 0.9309
O ×1 at 0.7107 0.6747 0.4226
O ×1 at 0.7727 0.6963 0.0867
O ×1 at 0.7697 0.6580 0.7592
O ×1 at 0.2692 0.3565 0.7624
O ×1 at 0.1764 0.3332 0.0938
O ×1 at 0.2950 0.3129 0.4290
O ×1 at 0.7950 0.1880 0.9297
O ×1 at 0.7222 0.1972 0.5913
O ×1 at 0.7258 0.1492 0.2566
Volume 190.3 Å³ per formula unit, formation energy -4250 kJ/mol

---

### Ge3N4
Space group I-43d (No. 220), 28 atoms in the conventional cell
Cell: a = 6.781 Å
Ge ×12 at 0.7500 0.3750 0.5000
N ×16 at 0.2235 0.7235 0.7765
Volume 78.0 Å³ per formula unit, formation energy -79 kJ/mol